## Crystal structure (calculated, machine-learned potential, ±5 kJ/mol per atom)

Ni2AlGa
Space group I-4m2 (No. 119), 8 atoms in the conventional cell
Cell: a = 3.494 Å, c = 7.902 Å
Al ×2 at 0.5000 0.0000 0.2500; neighbours 8 Ni at 2.47–2.64 Å, 4 Ga at 2.64 Å
Ga ×2 at 0.5000 0.5000 0.0000; neighbours 8 Ni at 2.47–2.64 Å, 4 Al at 2.64 Å
Ni ×2 at 0.0000 0.0000 0.0000; neighbours 4 Ga at 2.47 Å, 4 Ni at 2.64 Å, 4 Al at 2.64 Å
Ni ×2 at 0.0000 0.5000 0.2500; neighbours 4 Al at 2.47 Å, 4 Ga at 2.64 Å, 4 Ni at 2.64 Å
Volume 48.2 Å³ per formula unit, formation energy -191 kJ/mol
Same arrangement of atoms: Mg2InPb, MgPd2Cd, MgMnIr2, MgCuAu2